## Relaxed crystal structures (calculated, ±0.7 kcal/mol per atom)

### TeI6O8
Space group P2_1/c (No. 14), 30 atoms in the conventional cell
Cell: a = 7.340 Å, b = 13.466 Å, c = 8.840 Å, β = 119.15 °
Te ×2 at 0.5000 0.0000 0.0000
I ×4 at 0.8282 0.1144 0.9591
I ×4 at 0.1729 0.1590 0.7971
I ×4 at 0.3866 0.8819 0.6933
O ×4 at 0.2479 0.1016 0.4423
O ×4 at 0.3638 0.3585 0.0917
O ×4 at 0.0774 0.1933 0.9624
O ×4 at 0.0961 0.4495 0.9281
Volume 381.5 Å³ per formula unit, formation energy 80 kcal/mol

### TlIO3
Space group R3m (No. 160), 15 atoms in the conventional cell
Cell: a = 6.266 Å, c = 7.959 Å
Tl ×3 at 0.6667 0.3333 0.3443
I ×3 at 0.6667 0.3333 0.8357
O ×9 at 0.5187 0.0374 0.9414
Volume 90.2 Å³ per formula unit, formation energy −64 kcal/mol